# Relaxed crystal structures (calculated, ±0.05 eV per atom)

CeNiGe
Space group Pnma (No. 62), 12 atoms in the conventional cell
Cell: a = 7.238 Å, b = 4.332 Å, c = 7.191 Å
Ce ×4; neighbours 6 Ni at 2.95–3.30 Å, 6 Ge at 3.01–3.15 Å, 8 Ce at 3.66–4.77 Å
Ni ×4; neighbours 4 Ge at 2.49–2.79 Å, 6 Ce at 2.95–3.30 Å
Ge ×4; neighbours 4 Ni at 2.49–2.79 Å, 6 Ce at 3.01–3.15 Å
Volume 56.4 Å³ per formula unit, formation energy -2.52 eV per formula unit

---

Ce3Ni2Ge7
Space group Cmmm (No. 65), 24 atoms in the conventional cell
Cell: a = 4.198 Å, b = 25.320 Å, c = 4.251 Å
Ce ×4; neighbours 10 Ge at 3.13–3.24 Å, 4 Ni at 3.30 Å, 6 Ce at 3.96–4.25 Å
Ce ×2; neighbours 12 Ge at 2.99–3.07 Å, 2 Ni at 3.25 Å, 4 Ce at 4.20–4.25 Å
Ni ×4; neighbours 5 Ge at 2.34–2.36 Å, 5 Ce at 3.25–3.30 Å
Ge ×4; neighbours 2 Ni at 2.34 Å, 4 Ce at 3.05–3.24 Å
Ge ×4; neighbours 1 Ni at 2.35 Å, 2 Ge at 2.55 Å, 6 Ce at 3.13–3.21 Å
Ge ×4; neighbours 2 Ni at 2.36 Å, 4 Ce at 3.07–3.21 Å
Ge ×2; neighbours 4 Ce at 2.99 Å
Volume 225.9 Å³ per formula unit, formation energy -9.12 eV per formula unit

---

Ce2NiGe3
Space group P-6m2 (No. 187), 6 atoms in the conventional cell
Cell: a = 4.228 Å, c = 8.120 Å
Ce ×2; neighbours 9 Ge at 3.10–3.25 Å, 3 Ni at 3.10 Å, 8 Ce at 3.82–4.30 Å
Ni ×1; neighbours 3 Ge at 2.44 Å, 6 Ce at 3.10 Å
Ge ×1; neighbours 3 Ge at 2.44 Å, 6 Ce at 3.25 Å
Ge ×1; neighbours 3 Ni at 2.44 Å, 6 Ce at 3.10 Å
Ge ×1; neighbours 3 Ge at 2.44 Å, 6 Ce at 3.25 Å
Volume 125.7 Å³ per formula unit, formation energy -4.70 eV per formula unit
Same arrangement of atoms: Th2CuSi3, Ce2FeSi3

---

Ce3NiGe2
Space group Pnma (No. 62), 24 atoms in the conventional cell
Cell: a = 11.815 Å, b = 4.246 Å, c = 11.505 Å
Ce ×4; neighbours 1 Ni at 2.94 Å, 5 Ge at 3.06–3.28 Å, 11 Ce at 3.77–4.25 Å
Ce ×4; neighbours 2 Ni at 2.91 Å, 5 Ge at 3.06–3.63 Å, 10 Ce at 3.55–4.25 Å
Ce ×4; neighbours 3 Ni at 3.04–3.06 Å, 5 Ge at 3.05–3.11 Å, 9 Ce at 3.55–4.25 Å
Ni ×4; neighbours 3 Ge at 2.54 Å, 6 Ce at 2.91–3.06 Å
Ge ×4; neighbours 1 Ni at 2.54 Å, 8 Ce at 3.09–3.63 Å
Ge ×4; neighbours 2 Ni at 2.54 Å, 7 Ce at 3.05–3.12 Å
Volume 144.3 Å³ per formula unit, formation energy -4.92 eV per formula unit

---

Sr2CeGeO6
Space group Fm-3m (No. 225), 40 atoms in the conventional cell
Cell: a = 8.130 Å
Sr ×8; neighbours 12 O at 2.88 Å
Ce ×4; neighbours 6 O at 2.18 Å
Ge ×4; neighbours 6 O at 1.89 Å
O ×24; neighbours 1 Ge at 1.89 Å, 1 Ce at 2.18 Å, 4 Sr at 2.88 Å
Volume 134.3 Å³ per formula unit, formation energy -30.39 eV per formula unit
Same arrangement of atoms: Rb2HgAsI6, K2LiCoF6, Rb2AgTaBr6, K2NaPrF6

---

Ce3Os4Ge13
Space group Pm-3n (No. 223), 40 atoms in the conventional cell
Cell: a = 9.063 Å
Ce ×6; neighbours 4 Os at 3.20 Å, 12 Ge at 3.21–3.24 Å, 2 Ce at 4.53 Å
Ge ×2
Ge ×24; neighbours 2 Os at 2.49 Å, 1 Ge at 2.63 Å, 3 Ce at 3.21–3.24 Å
Os ×8; neighbours 6 Ge at 2.49 Å, 3 Ce at 3.20 Å
Volume 372.2 Å³ per formula unit, formation energy -7.81 eV per formula unit
Same arrangement of atoms: Ho3Co4Ge13, Tm3Os4Ge13, Y3Ru4Ge13, Er3Os4Si13

---

Ce8Pd24Ge
Space group Pm-3m (No. 221), 33 atoms in the conventional cell
Cell: a = 8.367 Å
Ce ×8; neighbours 12 Pd at 2.94–3.00 Å, 1 Ge at 3.65 Å, 6 Ce at 4.16–4.21 Å
Ge ×1; neighbours 6 Pd at 2.45 Å, 8 Ce at 3.65 Å
Pd ×12; neighbours 8 Pd at 2.79–3.08 Å, 4 Ce at 2.96 Å
Pd ×6; neighbours 8 Pd at 2.92 Å, 4 Ce at 2.94 Å
Pd ×6; neighbours 1 Ge at 2.45 Å, 9 Pd at 2.79–3.47 Å, 4 Ce at 3.00 Å
Volume 585.8 Å³ per formula unit, formation energy -29.63 eV per formula unit
Same arrangement of atoms: Ce8Pd24Ga

---

Ce3Pd14Ge5
Space group Pnma (No. 62), 88 atoms in the conventional cell
Cell: a = 8.991 Å, b = 9.010 Å, c = 18.044 Å
Ce ×4; neighbours 14 Pd at 2.95–3.41 Å, 4 Ge at 3.55–3.58 Å, 4 Ce at 4.74–4.95 Å
Ce ×4; neighbours 11 Pd at 2.94–3.44 Å, 6 Ge at 3.30–3.47 Å, 3 Ce at 4.43–4.74 Å
Ce ×4; neighbours 11 Pd at 2.97–3.45 Å, 7 Ge at 3.42–3.48 Å, 3 Ce at 4.43–4.95 Å
Ge ×8; neighbours 8 Pd at 2.47–2.77 Å, 4 Ce at 3.44–3.55 Å
Ge ×4; neighbours 8 Pd at 2.39–2.96 Å, 1 Ce at 3.47 Å
Ge ×8; neighbours 8 Pd at 2.51–2.85 Å, 4 Ce at 3.30–3.58 Å
Pd ×8; neighbours 3 Ge at 2.57–2.64 Å, 4 Pd at 2.77–3.06 Å, 4 Ce at 2.95–3.41 Å
Pd ×8; neighbours 3 Ge at 2.39–2.54 Å, 7 Pd at 2.77–3.24 Å, 2 Ce at 2.95 Å
Pd ×4; neighbours 2 Ge at 2.51 Å, 7 Pd at 2.83–2.90 Å, 3 Ce at 3.17–3.27 Å
Pd ×8; neighbours 3 Ge at 2.53–2.85 Å, 6 Pd at 2.71–2.92 Å, 3 Ce at 2.94–3.06 Å
Pd ×8; neighbours 2 Ge at 2.64 Å, 8 Pd at 2.73–2.99 Å, 2 Ce at 3.08 Å
Pd ×4; neighbours 2 Ge at 2.47 Å, 7 Pd at 2.83–2.87 Å, 3 Ce at 3.15–3.45 Å
Pd ×8; neighbours 3 Ge at 2.41–2.62 Å, 8 Pd at 2.71–3.02 Å, 2 Ce at 3.08–3.36 Å
Pd ×4; neighbours 4 Ge at 2.47–2.96 Å, 7 Pd at 2.84–3.02 Å, 2 Ce at 3.12–3.41 Å
Pd ×4; neighbours 4 Ge at 2.47–2.84 Å, 7 Pd at 2.85–3.00 Å, 2 Ce at 3.16–3.44 Å
Volume 365.4 Å³ per formula unit, formation energy -17.75 eV per formula unit